# Relaxed crystal structures (calculated, ±0.04 eV per atom)

### K2PdP2S6
Space group Pnma (No. 62), 44 atoms in the conventional cell
Cell: a = 15.393 Å, b = 7.004 Å, c = 10.049 Å
K ×4 at 0.6829 0.7500 0.0827; neighbours 9 S at 3.24–3.78 Å
K ×4 at 0.6215 0.7500 0.5688; neighbours 9 S at 3.37–3.68 Å
P ×4 at 0.5555 0.2500 0.7152; neighbours 3 S at 1.97–2.04 Å, 1 P at 2.20 Å
P ×4 at 0.3300 0.7500 0.1540; neighbours 3 S at 1.98–2.12 Å, 1 P at 2.20 Å
Pd ×4 at 0.5000 0.0000 0.0000; neighbours 4 S at 2.33 Å
S ×8 at 0.4899 0.0080 0.7679; neighbours 1 P at 2.04 Å, 1 Pd at 2.34 Å, 2 K at 3.37–3.49 Å
S ×8 at 0.2642 0.9911 0.1721; neighbours 1 P at 1.98 Å, 4 K at 3.24–3.68 Å
S ×4 at 0.4012 0.7500 0.9738; neighbours 1 P at 2.12 Å, 2 Pd at 2.33 Å, 2 K at 3.78 Å
S ×4 at 0.5901 0.2500 0.5266; neighbours 1 P at 1.97 Å, 4 K at 3.40–3.56 Å
Volume 270.9 Å³ per formula unit, formation energy -8.77 eV per formula unit

### KPrP2Se6
Space group P2_1/c (No. 14), 40 atoms in the conventional cell
Cell: a = 12.289 Å, b = 7.729 Å, c = 11.754 Å, β = 109.30 °
K ×4 at 0.8738 0.5882 0.6255; neighbours 8 Se at 3.27–3.74 Å
Pr ×4 at 0.6495 0.3970 0.9047; neighbours 9 Se at 3.05–3.37 Å
P ×4 at 0.7916 0.1167 0.7322; neighbours 3 Se at 2.15–2.18 Å, 1 P at 2.22 Å
P ×4 at 0.3245 0.4030 0.7551; neighbours 3 Se at 2.17–2.20 Å, 1 P at 2.22 Å
Se ×4 at 0.6731 0.3149 0.6324; neighbours 1 P at 2.17 Å, 2 Pr at 3.07–3.37 Å, 1 K at 3.27 Å
Se ×4 at 0.5502 0.0292 0.8154; neighbours 1 P at 2.20 Å, 2 Pr at 3.09–3.13 Å
Se ×4 at 0.7856 0.7089 0.8602; neighbours 1 P at 2.17 Å, 1 Pr at 3.08 Å, 2 K at 3.33–3.41 Å
Se ×4 at 0.4112 0.3096 0.9388; neighbours 1 P at 2.19 Å, 2 Pr at 3.16 Å, 1 K at 3.74 Å
Se ×4 at 0.8938 0.0147 0.6303; neighbours 1 P at 2.15 Å, 2 K at 3.30–3.36 Å, 1 Pr at 3.35 Å
Se ×4 at 0.8716 0.2123 0.9152; neighbours 1 P at 2.18 Å, 1 Pr at 3.05 Å, 2 K at 3.38–3.45 Å
Volume 263.4 Å³ per formula unit, formation energy -9.63 eV per formula unit

### KPuP2S7
Space group P2_1/c (No. 14), 44 atoms in the conventional cell
Cell: a = 9.597 Å, b = 12.195 Å, c = 8.974 Å, β = 90.23 °
K ×4 at 0.6053 0.6941 0.6318; neighbours 9 S at 3.21–3.86 Å
Pu ×4 at 0.1441 0.6422 0.3931; neighbours 8 S at 2.85–3.03 Å
P ×4 at 0.8130 0.5384 0.3018; neighbours 4 S at 2.01–2.11 Å
P ×4 at 0.2771 0.9004 0.5229; neighbours 4 S at 2.00–2.12 Å
S ×4 at 0.9836 0.4415 0.3205; neighbours 1 P at 2.03 Å, 2 Pu at 2.96–3.03 Å
S ×4 at 0.3388 0.5229 0.5697; neighbours 1 P at 2.01 Å, 1 Pu at 2.85 Å, 2 K at 3.25–3.35 Å
S ×4 at 0.8514 0.6968 0.3545; neighbours 1 P at 2.02 Å, 1 Pu at 2.91 Å, 2 K at 3.36–3.44 Å
S ×4 at 0.3728 0.5544 0.2114; neighbours 1 P at 2.00 Å, 1 Pu at 2.94 Å, 2 K at 3.35–3.86 Å
S ×4 at 0.0901 0.8334 0.5735; neighbours 1 P at 2.03 Å, 2 Pu at 2.89–2.93 Å
S ×4 at 0.3735 0.7931 0.3881; neighbours 1 P at 2.01 Å, 1 Pu at 2.87 Å, 2 K at 3.21–3.34 Å
S ×4 at 0.2501 0.0563 0.4226; neighbours 2 P at 2.11 Å, 1 K at 3.38 Å
Volume 262.6 Å³ per formula unit, formation energy -11.29 eV per formula unit

### K3PuP2S8
Space group P2_1/c (No. 14), 56 atoms in the conventional cell
Cell: a = 9.012 Å, b = 16.764 Å, c = 9.453 Å, β = 90.10 °
K ×4 at 0.7673 0.5309 0.4847; neighbours 9 S at 3.12–3.93 Å
K ×4 at 0.3814 0.7058 0.3691; neighbours 9 S at 3.17–3.80 Å
K ×4 at 0.8811 0.7870 0.3739; neighbours 8 S at 3.23–3.86 Å
Pu ×4 at 0.7250 0.0138 0.5278; neighbours 9 S at 2.83–3.34 Å
P ×4 at 0.0261 0.9022 0.7215; neighbours 4 S at 2.00–2.06 Å
P ×4 at 0.4953 0.1020 0.7456; neighbours 4 S at 2.00–2.06 Å
S ×4 at 0.8345 0.1578 0.4106; neighbours 1 P at 2.04 Å, 1 Pu at 2.83 Å, 3 K at 3.38–3.66 Å
S ×4 at 0.8115 0.8725 0.6754; neighbours 1 P at 2.04 Å, 1 Pu at 2.86 Å, 3 K at 3.25–3.37 Å
S ×4 at 0.0424 0.0224 0.6770; neighbours 1 P at 2.06 Å, 2 Pu at 2.92–3.19 Å, 3 K at 3.30–3.93 Å
S ×4 at 0.4630 0.1236 0.5337; neighbours 1 P at 2.06 Å, 2 Pu at 2.92–2.99 Å, 2 K at 3.31–3.55 Å
S ×4 at 0.7169 0.1153 0.7748; neighbours 1 P at 2.03 Å, 1 Pu at 2.89 Å, 3 K at 3.19–3.80 Å
S ×4 at 0.4470 0.9827 0.7551; neighbours 1 P at 2.05 Å, 2 Pu at 3.09–3.34 Å, 3 K at 3.23–3.62 Å
S ×4 at 0.3780 0.1774 0.8657; neighbours 1 P at 2.00 Å, 5 K at 3.12–3.86 Å
S ×4 at 0.0688 0.8750 0.9240; neighbours 1 P at 2.00 Å, 4 K at 3.12–3.23 Å
Volume 357.0 Å³ per formula unit, formation energy -16.98 eV per formula unit